## Crystal structures of TiPd2 (computed, ±1.9 kJ/mol)

a) I4/mmm, 44.9 Å³ per formula unit, energy above the lowest 0.5 kJ/mol
   Ti: 10 Pd at 2.66–2.93 Å, 4 Ti at 3.23 Å
   Pd: 5 Ti at 2.66–2.93 Å, 9 Pd at 2.73–3.23 Å
b) Immm, 44.7 Å³ per formula unit, energy above the lowest 0.0 kJ/mol
   Ti: 10 Pd at 2.67–2.91 Å, 4 Ti at 3.04–3.44 Å
   Pd: 5 Ti at 2.67–2.91 Å, 9 Pd at 2.73–3.44 Å